# Reaction energies between solids at 0 K (calculated)

2 RbF + FeF2 ⟶ Rb2FeF4
Formation energies (eV): RbF −5.779; FeF2 −7.400; Rb2FeF4 −19.665.
ΔE = 1×(−19.665) − 2×(−5.779) − 1×(−7.400) ≈ −0.71 ± 0.05 eV

P2O5 + 3 H2O ⟶ 2 H3PO4
Formation energies (eV): P2O5 −15.77; H2O −3.35; H3PO4 −13.66.
ΔE = 2×(−13.66) − 1×(−15.77) − 3×(−3.35) = −1.50 ± 0.5 eV

3 SnSe2 + 7 BaSe ⟶ Ba7Sn3Se13
Formation energies (eV): SnSe2 −1.30; BaSe −4.79; Ba7Sn3Se13 −38.74.
ΔE = 1×(−38.74) − 3×(−1.30) − 7×(−4.79) = −1.31 ± 0.7 eV

2 Si3N4 + 3 SmN ⟶ Sm3Si6N11
Formation energies (eV): Si3N4 −8.75; SmN −3.31; Sm3Si6N11 −29.09.
ΔE = 1×(−29.09) − 2×(−8.75) − 3×(−3.31) = −1.66 ± 0.7 eV

Y2O3 + 3 MnO2 ⟶ Y2Mn3O9
Formation energies (eV): Y2O3 −19.940; MnO2 −5.496; Y2Mn3O9 −35.916.
ΔE = 1×(−35.916) − 1×(−19.940) − 3×(−5.496) ≈ 0.51 ± 0.2 eV

5 Si3N4 + 2 Sr3N2 ⟶ 3 Sr2Si5N8
Formation energies (eV): Si3N4 −8.752; Sr3N2 −2.964; Sr2Si5N8 −20.220.
ΔE = 3×(−20.220) − 5×(−8.752) − 2×(−2.964) ≈ −10.97 ± 1.4 eV

FeCl3 + RbCl ⟶ RbFeCl4
Formation energies (eV): FeCl3 −4.24; RbCl −4.52; RbFeCl4 −9.18.
ΔE = 1×(−9.18) − 1×(−4.24) − 1×(−4.52) = −0.42 ± 0.04 eV

Ga2O3 + 3 TeO2 ⟶ Ga2Te3O9
Formation energies (eV): Ga2O3 −11.388; TeO2 −3.369; Ga2Te3O9 −21.205.
ΔE = 1×(−21.205) − 1×(−11.388) − 3×(−3.369) ≈ 0.29 ± 0.4 eV

GeO2 + 2 BeO ⟶ Be2GeO4
Formation energies (eV): GeO2 −6.01; BeO −6.33; Be2GeO4 −18.75.
ΔE = 1×(−18.75) − 1×(−6.01) − 2×(−6.33) = −0.08 ± 0.12 eV

5 Al2O3 + 3 Y2O3 ⟶ 2 Y3Al5O12
Formation energies (eV): Al2O3 −17.463; Y2O3 −19.940; Y3Al5O12 −74.728.
ΔE = 2×(−74.728) − 5×(−17.463) − 3×(−19.940) ≈ −2.32 ± 0.7 eV